# Mixtures of solids and their lowest-energy products at 0 K (calculated, machine-learned potential)

CeS2 + H2S: no products of lower energy found
SnCl2 + MnCl2: no products of lower energy found
4 CeF4 + Tc -> 4 CeF3 + TcF4   -48 ± 10 kcal/mol

* * *

MgTe + In: no products of lower energy found
Ce2O3 + Ac: no products of lower energy found
LiBr + FeBr2: no products of lower energy found
3 P2Se5 + 10 Pr -> 6 P + 5 Pr2Se3   -1258 ± 30 kcal/mol
TbN + ScN: no products of lower energy found
Ac2O3 + 2 La -> 2 Ac + La2O3   -6 ± 3 kcal/mol
4 RuF4 + 12 XeF4 -> 8 XeF3 + 3 XeRuF11 + XeRuF7   -82 ± 7 kcal/mol
CsI + YI3: no products of lower energy found

* * *

Li2S + Ac: no products of lower energy found
YbF3 + HF: no products of lower energy found
BaBr2 + Pb: no products of lower energy found
ZnS + CuS: no products of lower energy found
9 ZrBr4 + 10 Bi = 6 ZrBr3 + Bi10Zr3Br18   -108 ± 80 kJ/mol
4 TaBr5 + 10 Hg = 5 Hg2Br2 + 2 Ta2Br5   -15 ± 60 kJ/mol